## Relaxed crystal structures (calculated, ±1.2 kcal/mol per atom)

### Li7Fe5O12
Space group C2 (No. 5), 48 atoms in the conventional cell
Cell: a = 5.117 Å, b = 8.542 Å, c = 9.428 Å, β = 98.40 °
Li ×2 at 0.5000 0.2525 0.0000; neighbours 6 O at 2.01–2.20 Å
Li ×4 at 0.2577 0.0871 0.7583; neighbours 6 O at 2.00–2.24 Å
Li ×4 at 0.2554 0.9131 0.2470; neighbours 6 O at 1.95–2.35 Å
Li ×2 at 0.5000 0.7489 0.5000; neighbours 6 O at 2.01–2.24 Å
Li ×2 at 0.5000 0.5785 0.0000; neighbours 6 O at 2.03–2.09 Å
Fe ×2 at 0.5000 0.4206 0.5000; neighbours 6 O at 1.99–2.02 Å
Fe ×4 at 0.7446 0.7453 0.2430; neighbours 6 O at 1.96–2.07 Å
Fe ×2 at 0.5000 0.0762 0.5000; neighbours 6 O at 1.98–2.03 Å
Fe ×2 at 0.5000 0.9249 0.0000; neighbours 6 O at 1.87–1.90 Å
O ×4 at 0.8313 0.9142 0.1132; neighbours 2 Fe at 1.87–1.98 Å, 4 Li at 2.00–2.35 Å
O ×4 at 0.4041 0.2490 0.6299; neighbours 3 Fe at 2.01 Å, 3 Li at 2.05–2.24 Å
O ×4 at 0.3786 0.0781 0.1184; neighbours 2 Fe at 1.88–2.03 Å, 4 Li at 2.01–2.09 Å
O ×4 at 0.3562 0.9153 0.6181; neighbours 3 Fe at 1.98–2.07 Å, 3 Li at 2.01–2.20 Å
O ×4 at 0.4002 0.7649 0.1223; neighbours 2 Fe at 1.90–1.96 Å, 4 Li at 1.95–2.20 Å
O ×4 at 0.8604 0.0819 0.6232; neighbours 3 Fe at 2.00–2.03 Å, 3 Li at 2.03–2.24 Å
Volume 203.8 Å³ per formula unit, formation energy -1058 kcal/mol

### KBa3Ca4Cu3V7O28
Space group P6_3mc (No. 186), 92 atoms in the conventional cell
Cell: a = 11.179 Å, c = 12.332 Å
K ×2 at 0.6667 0.3333 0.9393; neighbours 6 O at 2.78–3.12 Å
Ba ×6 at 0.8600 0.7199 0.7485; neighbours 12 O at 2.68–3.26 Å
Ca ×2 at 0.0000 0.0000 0.4979; neighbours 6 O at 2.31–2.33 Å
Ca ×6 at 0.4593 0.9187 0.0316; neighbours 8 O at 2.42–2.65 Å
V ×6 at 0.3521 0.1760 0.0853; neighbours 4 O at 1.67–1.74 Å
V ×6 at 0.3482 0.1741 0.4098; neighbours 4 O at 1.69–1.72 Å
V ×2 at 0.6667 0.3333 0.6825; neighbours 4 O at 1.71–1.73 Å
Cu ×6 at 0.5386 0.4614 0.2511; neighbours 5 O at 1.91–2.37 Å
O ×6 at 0.3801 0.1900 0.9520; neighbours 1 V at 1.67 Å, 1 Ba at 2.69 Å, 1 K at 2.78 Å
O ×12 at 0.9199 0.3423 0.1373; neighbours 1 V at 1.74 Å, 1 Cu at 1.92 Å, 1 Ca at 2.42 Å, 1 Ba at 3.18 Å
O ×2 at 0.3333 0.6667 0.0425; neighbours 1 V at 1.73 Å, 3 Ca at 2.44 Å
O ×6 at 0.0896 0.9104 0.8722; neighbours 1 V at 1.70 Å, 1 Ca at 2.33 Å, 2 Ba at 2.83 Å
O ×6 at 0.4174 0.8349 0.2237; neighbours 1 V at 1.71 Å, 1 Cu at 2.37 Å, 1 Ca at 2.50 Å, 1 K at 3.12 Å, 2 Ba at 3.26 Å
O ×6 at 0.1878 0.8122 0.0448; neighbours 1 V at 1.69 Å, 2 Ca at 2.65 Å, 1 Ba at 2.68 Å
O ×6 at 0.0906 0.9094 0.6192; neighbours 1 V at 1.71 Å, 1 Ca at 2.31 Å, 2 Ba at 2.87 Å
O ×12 at 0.6580 0.5761 0.3643; neighbours 1 V at 1.72 Å, 1 Cu at 1.91 Å, 1 Ca at 2.44 Å, 1 Ba at 3.22 Å
Volume 667.3 Å³ per formula unit, formation energy -2808 kcal/mol

### CsTi2I7
Space group Pc (No. 7), 40 atoms in the conventional cell
Cell: a = 11.960 Å, b = 11.930 Å, c = 11.970 Å, β = 90.01 °
Cs ×2 at 0.4995 0.2496 0.0019; neighbours 12 I at 4.16–4.26 Å
Cs ×2 at 0.0014 0.2483 0.4979; neighbours 12 I at 4.15–4.29 Å
Ti ×2 at 0.6328 0.3795 0.3728; neighbours 4 I at 2.59–2.70 Å
Ti ×2 at 0.8719 0.8785 0.3662; neighbours 4 I at 2.59–2.70 Å
Ti ×2 at 0.1312 0.3809 0.1270; neighbours 4 I at 2.59–2.69 Å
Ti ×2 at 0.3725 0.8792 0.1333; neighbours 4 I at 2.59–2.69 Å
I ×2 at 0.4925 0.7498 0.9932; neighbours 2 Ti at 2.69 Å
I ×2 at 0.7530 0.5006 0.0076; neighbours 1 Ti at 2.59 Å, 2 Cs at 4.22–4.26 Å
I ×2 at 0.9944 0.2470 0.0081; neighbours 2 Ti at 2.69 Å
I ×2 at 0.4982 0.5019 0.2509; neighbours 1 Ti at 2.62 Å, 2 Cs at 4.22–4.24 Å
I ×2 at 0.7472 0.2455 0.2454; neighbours 1 Ti at 2.60 Å, 2 Cs at 4.16–4.29 Å
I ×2 at 0.2488 0.0002 0.4986; neighbours 1 Ti at 2.62 Å, 2 Cs at 4.19–4.23 Å
I ×2 at 0.5074 0.9976 0.7493; neighbours 1 Ti at 2.59 Å, 2 Cs at 4.18–4.26 Å
I ×2 at 0.2472 0.2548 0.7503; neighbours 1 Ti at 2.60 Å, 2 Cs at 4.22–4.26 Å
I ×2 at 0.7495 0.9999 0.0006; neighbours 1 Ti at 2.62 Å, 2 Cs at 4.22 Å
I ×2 at 0.9969 0.4990 0.7507; neighbours 1 Ti at 2.61 Å, 2 Cs at 4.22–4.26 Å
I ×2 at 0.2532 0.4982 0.9920; neighbours 1 Ti at 2.59 Å, 2 Cs at 4.18–4.27 Å
I ×2 at 0.0067 0.0038 0.2517; neighbours 1 Ti at 2.59 Å, 2 Cs at 4.15–4.28 Å
I ×2 at 0.7482 0.2564 0.7485; neighbours 1 Ti at 2.60 Å, 2 Cs at 4.25 Å
I ×2 at 0.2478 0.2472 0.2537; neighbours 1 Ti at 2.61 Å, 2 Cs at 4.15–4.26 Å
Volume 427.0 Å³ per formula unit, formation energy -216 kcal/mol

### SiO2
Space group P622 (No. 177), 36 atoms in the conventional cell
Cell: a = 12.950 Å, c = 3.864 Å
Si ×12 at 0.1314 0.6507 0.1591; neighbours 4 O at 1.57–1.74 Å, 1 Si at 2.52 Å
O ×6 at 0.6077 0.3923 0.0000; neighbours 2 Si at 1.57 Å
O ×6 at 0.3878 0.3878 0.0000; neighbours 2 Si at 1.63 Å
O ×6 at 0.4465 0.5535 0.5000; neighbours 2 Si at 1.74 Å
O ×6 at 0.7928 0.5856 0.0000; neighbours 2 Si at 1.71 Å
Volume 46.8 Å³ per formula unit, formation energy -155 kcal/mol

### TaNb3V4O20
Space group P1 (No. 1), 28 atoms in the conventional cell
Cell: a = 5.484 Å, b = 6.882 Å, c = 11.884 Å, α = 89.98 °, β = 89.95 °, γ = 89.97 °
Ta ×1 at 0.5259 0.1544 0.5611; neighbours 6 O at 1.87–2.08 Å
Nb ×1 at 0.4682 0.3523 0.0604; neighbours 6 O at 1.81–2.17 Å
Nb ×1 at 0.0222 0.8543 0.4394; neighbours 6 O at 1.83–2.14 Å
Nb ×1 at 0.9667 0.6511 0.9393; neighbours 6 O at 1.82–2.15 Å
V ×1 at 0.4707 0.9722 0.8470; neighbours 4 O at 1.66–1.75 Å
V ×1 at 0.5263 0.5298 0.3471; neighbours 4 O at 1.66–1.76 Å
V ×1 at 0.9721 0.0288 0.1524; neighbours 4 O at 1.66–1.76 Å
V ×1 at 0.0298 0.4701 0.6532; neighbours 4 O at 1.68–1.75 Å
O ×1 at 0.4956 0.1802 0.9221; neighbours 1 V at 1.69 Å, 1 Nb at 2.03 Å
O ×1 at 0.5096 0.3189 0.4232; neighbours 1 V at 1.71 Å, 1 Ta at 1.99 Å
O ×1 at 0.9932 0.8191 0.0780; neighbours 1 V at 1.70 Å, 1 Nb at 2.02 Å
O ×1 at 0.0081 0.6756 0.5768; neighbours 1 V at 1.68 Å, 1 Nb at 2.05 Å
O ×1 at 0.5055 0.0228 0.7039; neighbours 1 V at 1.75 Å, 1 Ta at 1.93 Å
O ×1 at 0.4920 0.4766 0.2031; neighbours 1 V at 1.76 Å, 1 Nb at 1.90 Å
O ×1 at 0.0101 0.9777 0.2965; neighbours 1 V at 1.76 Å, 1 Nb at 1.90 Å
O ×1 at 0.9964 0.5247 0.7958; neighbours 1 V at 1.75 Å, 1 Nb at 1.92 Å
O ×1 at 0.7210 0.9674 0.4914; neighbours 1 Ta at 1.87 Å, 1 Nb at 1.93 Å
O ×1 at 0.2827 0.5329 0.9896; neighbours 2 Nb at 1.81–2.01 Å
O ×1 at 0.2212 0.0291 0.5098; neighbours 1 Nb at 1.83 Å, 1 Ta at 1.98 Å
O ×1 at 0.7832 0.4672 0.0093; neighbours 2 Nb at 1.82–1.99 Å
O ×1 at 0.8043 0.3116 0.6132; neighbours 1 V at 1.72 Å, 1 Ta at 1.97 Å
O ×1 at 0.1970 0.1866 0.1098; neighbours 1 V at 1.72 Å, 1 Nb at 1.96 Å
O ×1 at 0.3003 0.6832 0.3883; neighbours 1 V at 1.70 Å, 1 Nb at 2.02 Å
O ×1 at 0.6966 0.8118 0.8889; neighbours 1 V at 1.73 Å, 1 Nb at 1.94 Å
O ×1 at 0.7970 0.6325 0.3675; neighbours 1 V at 1.66 Å, 1 Nb at 2.14 Å
O ×1 at 0.1996 0.8723 0.8693; neighbours 1 V at 1.66 Å, 1 Nb at 2.15 Å
O ×1 at 0.3033 0.3674 0.6318; neighbours 1 V at 1.68 Å, 1 Ta at 2.08 Å
O ×1 at 0.7013 0.1294 0.1317; neighbours 1 V at 1.66 Å, 1 Nb at 2.17 Å
Volume 448.5 Å³ per formula unit, formation energy -1675 kcal/mol

### Mg14HfB
Space group P1 (No. 1), 16 atoms in the conventional cell
Cell: a = 5.915 Å, b = 6.383 Å, c = 9.575 Å, α = 87.95 °, β = 85.56 °, γ = 72.98 °
Hf ×1 at 0.7300 0.8957 0.1290; neighbours 1 B at 2.30 Å, 13 Mg at 2.99–3.65 Å
Mg ×1 at 0.3445 0.9787 0.6526; neighbours 11 Mg at 3.03–3.51 Å
Mg ×1 at 0.9017 0.8584 0.5874; neighbours 11 Mg at 3.01–3.43 Å
Mg ×1 at 0.3673 0.3735 0.0937; neighbours 1 B at 2.46 Å, 9 Mg at 2.79–3.28 Å, 1 Hf at 3.20 Å
Mg ×1 at 0.3816 0.4686 0.6307; neighbours 11 Mg at 2.91–3.29 Å
Mg ×1 at 0.8329 0.3954 0.1296; neighbours 1 B at 2.59 Å, 10 Mg at 2.85–3.47 Å, 2 Hf at 3.07–3.42 Å
Mg ×1 at 0.9162 0.3642 0.6030; neighbours 12 Mg at 3.03–3.52 Å
Mg ×1 at 0.1299 0.5964 0.3322; neighbours 1 B at 2.65 Å, 10 Mg at 2.79–3.41 Å, 1 Hf at 3.29 Å
Mg ×1 at 0.0659 0.6429 0.8742; neighbours 9 Mg at 2.83–3.51 Å, 1 Hf at 3.19 Å
Mg ×1 at 0.5993 0.6814 0.3931; neighbours 1 B at 2.47 Å, 1 Hf at 2.99 Å, 10 Mg at 3.00–3.25 Å
Mg ×1 at 0.5851 0.6495 0.8786; neighbours 1 B at 2.76 Å, 10 Mg at 2.83–3.40 Å, 1 Hf at 3.21 Å
Mg ×1 at 0.1804 0.0525 0.3057; neighbours 1 B at 2.64 Å, 11 Mg at 2.99–3.52 Å, 2 Hf at 3.44–3.65 Å
Mg ×1 at 0.2101 0.0086 0.9950; neighbours 1 B at 2.55 Å, 8 Mg at 2.87–3.40 Å, 2 Hf at 3.29 Å
Mg ×1 at 0.6121 0.1869 0.3863; neighbours 11 Mg at 2.99–3.34 Å, 1 Hf at 3.05 Å
Mg ×1 at 0.6983 0.1327 0.8499; neighbours 1 Hf at 3.01 Å, 11 Mg at 3.07–3.47 Å
B ×1 at 0.4446 0.7147 0.1589; neighbours 1 Hf at 2.30 Å, 7 Mg at 2.46–2.76 Å
Volume 344.6 Å³ per formula unit, formation energy 45 kcal/mol